Crystal structures (calculated, from a machine-learned potential, ±0.03 eV per atom)

CuP4I
Space group P2_1 (No. 4), 72 atoms in the conventional cell
Cell: a = 9.618 Å, b = 13.809 Å, c = 12.765 Å, β = 109.36 °
Cu ×2 at 0.8005 0.0406 0.6594; neighbours 2 P at 2.27–2.30 Å, 2 I at 2.55–2.57 Å
Cu ×2 at 0.9950 0.1081 0.4201; neighbours 1 P at 2.25 Å, 3 I at 2.62–2.68 Å
Cu ×2 at 0.9102 0.3176 0.5636; neighbours 1 P at 2.25 Å, 3 I at 2.61–2.68 Å
Cu ×2 at 0.8074 0.7652 0.7921; neighbours 2 P at 2.28 Å, 2 I at 2.64–2.67 Å
Cu ×2 at 0.7929 0.2134 0.9836; neighbours 2 P at 2.27 Å, 2 I at 2.53–2.57 Å
Cu ×2 at 0.8025 0.4879 0.8639; neighbours 2 P at 2.27–2.28 Å, 2 I at 2.60–2.67 Å
P ×2 at 0.5875 0.1194 0.9349; neighbours 3 P at 2.21–2.24 Å, 1 Cu at 2.27 Å
P ×2 at 0.3044 0.3947 0.9846; neighbours 3 P at 2.20–2.25 Å
P ×2 at 0.3859 0.0574 0.6033; neighbours 3 P at 2.24–2.25 Å
P ×2 at 0.3823 0.1995 0.8401; neighbours 3 P at 2.24–2.26 Å
P ×2 at 0.4526 0.7293 0.8358; neighbours 3 P at 2.23–2.24 Å
P ×2 at 0.6814 0.7978 0.4652; neighbours 3 P at 2.21–2.25 Å
P ×2 at 0.4685 0.3462 0.9069; neighbours 3 P at 2.20–2.25 Å
P ×2 at 0.5923 0.1351 0.6090; neighbours 3 P at 2.21–2.24 Å, 1 Cu at 2.30 Å
P ×2 at 0.3079 0.9944 0.3244; neighbours 3 P at 2.19–2.23 Å, 1 Cu at 2.28 Å
P ×2 at 0.4534 0.5242 0.6414; neighbours 3 P at 2.23–2.25 Å
P ×2 at 0.4720 0.9103 0.5804; neighbours 3 P at 2.21–2.25 Å
P ×2 at 0.5673 0.1723 0.4350; neighbours 3 P at 2.21–2.25 Å
P ×2 at 0.5466 0.2824 0.6563; neighbours 3 P at 2.21–2.26 Å
P ×2 at 0.6928 0.3627 0.5784; neighbours 3 P at 2.20–2.26 Å, 1 Cu at 2.25 Å
P ×2 at 0.6681 0.7195 0.6163; neighbours 3 P at 2.19–2.25 Å, 1 Cu at 2.29 Å
P ×2 at 0.4558 0.4718 0.1347; neighbours 3 P at 2.21–2.25 Å
P ×2 at 0.3463 0.8081 0.9431; neighbours 3 P at 2.20–2.24 Å, 1 Cu at 2.28 Å
P ×2 at 0.2326 0.0910 0.4310; neighbours 3 P at 2.19–2.25 Å, 1 Cu at 2.25 Å
P ×2 at 0.3283 0.0374 0.0273; neighbours 3 P at 2.19–2.26 Å, 1 Cu at 2.27 Å
P ×2 at 0.2245 0.1663 0.9332; neighbours 3 P at 2.19–2.26 Å
P ×2 at 0.6840 0.4554 0.1283; neighbours 3 P at 2.21–2.26 Å
P ×2 at 0.4344 0.5816 0.9034; neighbours 3 P at 2.21–2.24 Å
P ×2 at 0.6554 0.9466 0.5196; neighbours 3 P at 2.21–2.25 Å, 1 Cu at 2.27 Å
P ×2 at 0.3092 0.2604 0.0791; neighbours 3 P at 2.19–2.23 Å, 1 Cu at 2.28 Å
I ×2 at 0.9114 0.9426 0.8371; neighbours 2 Cu at 2.55–2.64 Å
I ×2 at 0.0966 0.8134 0.1350; neighbours 2 Cu at 2.53–2.60 Å
I ×2 at 0.9056 0.2874 0.3585; neighbours 2 Cu at 2.64–2.65 Å
I ×2 at 0.0117 0.1394 0.6315; neighbours 3 Cu at 2.57–2.68 Å
I ×2 at 0.1185 0.4410 0.6624; neighbours 2 Cu at 2.61 Å
I ×2 at 0.0026 0.6226 0.8658; neighbours 3 Cu at 2.57–2.67 Å
Volume 133.3 Å³ per formula unit, formation energy −0.83 eV per formula unit

Cu3P15I2
Space group P2_1/c (No. 14), 80 atoms in the conventional cell
Cell: a = 9.645 Å, b = 19.399 Å, c = 11.327 Å, β = 124.88 °
Cu ×4 at 0.0017 0.9428 0.3252; neighbours 3 P at 2.28–2.30 Å, 1 I at 2.58 Å
Cu ×4 at 0.3677 0.2120 0.9256; neighbours 2 P at 2.30 Å, 2 I at 2.65 Å
Cu ×4 at 0.4077 0.4405 0.1770; neighbours 3 P at 2.28–2.30 Å, 1 I at 2.58 Å
P ×4 at 0.2255 0.0928 0.4407; neighbours 3 P at 2.19–2.21 Å, 1 Cu at 2.30 Å
P ×4 at 0.3894 0.0178 0.2791; neighbours 3 P at 2.21–2.32 Å, 1 Cu at 2.28 Å
P ×4 at 0.1428 0.4838 0.7697; neighbours 3 P at 2.20–2.32 Å, 1 Cu at 2.29 Å
P ×4 at 0.3306 0.1722 0.3722; neighbours 3 P at 2.19–2.29 Å, 1 Cu at 2.30 Å
P ×4 at 0.9796 0.0856 0.0811; neighbours 3 P at 2.19–2.24 Å
P ×4 at 0.1644 0.6439 0.3574; neighbours 3 P at 2.19–2.25 Å
P ×4 at 0.2822 0.0788 0.0804; neighbours 3 P at 2.19–2.23 Å
P ×4 at 0.8627 0.0761 0.4324; neighbours 3 P at 2.17–2.20 Å, 1 Cu at 2.30 Å
P ×4 at 0.2395 0.0044 0.7292; neighbours 2 P at 2.17 Å, 2 Cu at 2.28 Å
P ×4 at 0.4985 0.3628 0.6190; neighbours 3 P at 2.19–2.27 Å, 1 Cu at 2.31 Å
P ×4 at 0.0010 0.6494 0.1151; neighbours 3 P at 2.19–2.25 Å
P ×4 at 0.4612 0.5998 0.0562; neighbours 3 P at 2.19–2.24 Å
P ×4 at 0.3564 0.9376 0.9171; neighbours 3 P at 2.18–2.23 Å
P ×4 at 0.8321 0.6650 0.3732; neighbours 3 P at 2.21–2.29 Å
P ×4 at 0.6643 0.3455 0.8606; neighbours 3 P at 2.19–2.27 Å
I ×4 at 0.0388 0.3168 0.2630; neighbours 2 Cu at 2.58–2.66 Å
I ×4 at 0.4962 0.1828 0.7776; neighbours 2 Cu at 2.58–2.65 Å
Volume 434.6 Å³ per formula unit, formation energy −2.41 eV per formula unit

Cu3P4S4I3
Space group P6_3cm (No. 185), 84 atoms in the conventional cell
Cell: a = 19.157 Å, c = 6.633 Å
Cu ×6 at 0.8736 0.0000 0.3158; neighbours 1 P at 2.21 Å, 3 I at 2.58–2.62 Å
Cu ×12 at 0.5385 0.2059 0.4852; neighbours 1 P at 2.23 Å, 3 I at 2.60–2.66 Å
P ×12 at 0.3360 0.9082 0.5725; neighbours 2 S at 2.11 Å, 1 Cu at 2.23 Å, 1 P at 2.26 Å
P ×6 at 0.0000 0.6000 0.3191; neighbours 1 S at 2.07 Å, 2 P at 2.26 Å
P ×6 at 0.7631 0.7631 0.7176; neighbours 3 S at 2.11 Å, 1 Cu at 2.21 Å
S ×6 at 0.3050 0.0000 0.9684; neighbours 2 P at 2.07–2.11 Å
S ×12 at 0.6763 0.7793 0.5614; neighbours 2 P at 2.11 Å
S ×6 at 0.4114 0.0000 0.3659; neighbours 2 P at 2.13 Å
I ×12 at 0.8017 0.4678 0.5847; neighbours 3 Cu at 2.60–2.66 Å
I ×6 at 0.0000 0.1327 0.2110; neighbours 3 Cu at 2.58–2.62 Å
Volume 351.3 Å³ per formula unit, formation energy −4.18 eV per formula unit

Cu3P4S3I3
Space group Pnma (No. 62), 52 atoms in the conventional cell
Cell: a = 19.132 Å, b = 9.989 Å, c = 7.005 Å
Cu ×8 at 0.3174 0.0198 0.4681; neighbours 1 P at 2.25 Å, 3 I at 2.59–2.62 Å
Cu ×4 at 0.1333 0.7500 0.4736; neighbours 1 P at 2.22 Å, 3 I at 2.59 Å
P ×4 at 0.8525 0.7500 0.4146; neighbours 1 S at 2.10 Å, 2 P at 2.23 Å
P ×8 at 0.8881 0.8627 0.1570; neighbours 1 S at 2.09 Å, 2 P at 2.23–2.25 Å, 1 Cu at 2.25 Å
P ×4 at 0.0221 0.7500 0.3804; neighbours 3 S at 2.10 Å, 1 Cu at 2.22 Å
S ×8 at 0.5075 0.4127 0.7092; neighbours 2 P at 2.09 Å
S ×4 at 0.4426 0.7500 0.9136; neighbours 2 P at 2.10 Å
I ×4 at 0.1364 0.7500 0.8434; neighbours 3 Cu at 2.59–2.61 Å
I ×8 at 0.3073 0.4640 0.8363; neighbours 3 Cu at 2.59–2.62 Å
Volume 334.7 Å³ per formula unit, formation energy −3.50 eV per formula unit

CuP4S3I
Space group Cmce (No. 64), 72 atoms in the conventional cell
Cell: a = 7.783 Å, b = 21.563 Å, c = 10.193 Å
Cu ×8 at 0.3109 0.5000 0.5000; neighbours 2 P at 2.29 Å, 2 I at 2.60 Å
P ×8 at 0.5000 0.8774 0.2773; neighbours 1 S at 2.10 Å, 2 P at 2.26 Å
P ×8 at 0.0000 0.7216 0.4729; neighbours 3 S at 2.11 Å
P ×16 at 0.3574 0.9160 0.4526; neighbours 1 S at 2.09 Å, 2 P at 2.22–2.26 Å, 1 Cu at 2.29 Å
S ×16 at 0.7929 0.6611 0.4338; neighbours 2 P at 2.09–2.11 Å
S ×8 at 0.0000 0.7180 0.6798; neighbours 2 P at 2.10 Å
I ×8 at 0.0000 0.5349 0.1974; neighbours 2 Cu at 2.60 Å
Volume 213.8 Å³ per formula unit, formation energy −2.02 eV per formula unit

Cu2P8Se3I2
Space group Pbcm (No. 57), 60 atoms in the conventional cell
Cell: a = 9.071 Å, b = 12.240 Å, c = 13.852 Å
Cu ×4 at 0.9981 0.8768 0.7500; neighbours 2 P at 2.26 Å, 2 I at 2.60–2.64 Å
Cu ×4 at 0.8074 0.0769 0.7500; neighbours 2 P at 2.24 Å, 2 I at 2.58–2.68 Å
P ×8 at 0.2335 0.8328 0.1115; neighbours 3 P at 2.23 Å, 1 Cu at 2.24 Å
P ×8 at 0.0726 0.6940 0.1073; neighbours 2 P at 2.20–2.24 Å, 1 Se at 2.26 Å, 1 Cu at 2.26 Å
P ×8 at 0.4501 0.7445 0.5792; neighbours 2 P at 2.20–2.23 Å, 1 Se at 2.26 Å
P ×8 at 0.1823 0.9318 0.9806; neighbours 2 P at 2.20–2.23 Å, 1 Se at 2.28 Å
Se ×4 at 0.9014 0.7500 0.5000; neighbours 2 P at 2.26 Å
Se ×8 at 0.3956 0.5777 0.3942; neighbours 2 P at 2.26–2.28 Å
I ×4 at 0.2889 0.3787 0.7500; neighbours 2 Cu at 2.58–2.60 Å
I ×4 at 0.8975 0.9222 0.2500; neighbours 2 Cu at 2.64–2.68 Å
Volume 384.5 Å³ per formula unit, formation energy −2.42 eV per formula unit


Crystal structures (±3 kJ/mol per atom)

### RbCu2I3
Space group Cmcm (No. 63), 24 atoms in the conventional cell
Cell: a = 10.731 Å, b = 13.409 Å, c = 5.516 Å
Rb ×4; neighbours 8 I at 3.67–3.90 Å
Cu ×8; neighbours 4 I at 2.60–2.70 Å
I ×8; neighbours 2 Cu at 2.60 Å, 3 Rb at 3.67–3.90 Å
I ×4; neighbours 4 Cu at 2.70 Å, 2 Rb at 3.76 Å
Volume 198.4 Å³ per formula unit, formation energy −464 kJ/mol

### Rb2CuYI6
Space group Fm-3m (No. 225), 40 atoms in the conventional cell
Cell: a = 11.632 Å
Rb ×8; neighbours 12 I at 4.11 Å
Y ×4; neighbours 6 I at 2.98 Å
Cu ×4; neighbours 6 I at 2.84 Å
I ×24; neighbours 1 Cu at 2.84 Å, 1 Y at 2.98 Å, 4 Rb at 4.11 Å
Volume 393.5 Å³ per formula unit, formation energy −1305 kJ/mol